## Relaxed crystal structures (calculated, machine-learned potential, ±5 kJ/mol per atom)

### LiCaFeF6
Space group P-31c (No. 163), 18 atoms in the conventional cell
Cell: a = 5.091 Å, c = 9.769 Å
Li ×2 at 0.3333 0.6667 0.7500; neighbours 6 F at 2.00 Å
Ca ×2 at 0.0000 0.0000 0.5000; neighbours 6 F at 2.27 Å
Fe ×2 at 0.6667 0.3333 0.7500; neighbours 6 F at 1.92 Å
F ×12 at 0.6495 0.0118 0.6397; neighbours 1 Fe at 1.92 Å, 1 Li at 2.00 Å, 1 Ca at 2.27 Å
Volume 109.6 Å³ per formula unit, formation energy -2862 kJ/mol
Same arrangement of atoms: LiCdVF6, LiSrVF6, NdCrTeO6, ErCrTeO6

### CaBi2V2O10
Space group Pca2_1 (No. 29), 60 atoms in the conventional cell
Cell: a = 15.847 Å, b = 5.656 Å, c = 10.938 Å
Ca ×4 at 0.4537 0.7764 0.3716; neighbours 7 O at 2.31–2.54 Å
V ×4 at 0.6203 0.2529 0.3949; neighbours 4 O at 1.63–1.85 Å
V ×4 at 0.3992 0.2947 0.5962; neighbours 4 O at 1.64–1.88 Å
Bi ×4 at 0.2249 0.1850 0.8533; neighbours 5 O at 2.11–2.77 Å
Bi ×4 at 0.7718 0.3298 0.1762; neighbours 5 O at 2.01–2.08 Å
O ×4 at 0.6718 0.1590 0.2535; neighbours 1 V at 1.83 Å, 2 Bi at 2.04–2.77 Å
O ×4 at 0.0737 0.5564 0.0449; neighbours 1 V at 1.64 Å, 1 Ca at 2.31 Å
O ×4 at 0.1525 0.4810 0.7901; neighbours 2 Bi at 2.03–2.14 Å, 1 Ca at 2.53 Å
O ×4 at 0.2934 0.3514 0.6675; neighbours 1 V at 1.88 Å, 2 Bi at 2.08–2.49 Å
O ×4 at 0.5285 0.8097 0.1886; neighbours 1 V at 1.64 Å, 1 Ca at 2.33 Å
O ×4 at 0.4396 0.9637 0.9401; neighbours 1 V at 1.63 Å, 1 Ca at 2.36 Å
O ×4 at 0.6593 0.0443 0.7347; neighbours 2 Bi at 2.05–2.11 Å, 1 Ca at 2.54 Å
O ×4 at 0.7866 0.2990 0.9947; neighbours 1 V at 1.85 Å, 1 Bi at 2.01 Å
O ×4 at 0.9327 0.4981 0.8808; neighbours 1 V at 1.63 Å, 1 Ca at 2.39 Å
O ×4 at 0.1218 0.0966 0.9719; neighbours 1 V at 1.79 Å, 1 Bi at 2.15 Å, 1 Ca at 2.43 Å
Volume 245.1 Å³ per formula unit, formation energy -2777 kJ/mol

### Na4In3NbSi3S3O24
Space group P1 (No. 1), 114 atoms in the conventional cell
Cell: a = 8.848 Å, b = 8.855 Å, c = 22.675 Å, α = 89.36 °, β = 89.58 °, γ = 60.24 °
Na: neighbours 5 to 7 O at 2.19–3.02 Å
Nb: neighbours 6 O at 1.82–2.19 Å
In: neighbours 6 O at 2.00–2.46 Å
Si: neighbours 4 O at 1.56–1.68 Å
S: neighbours 4 O at 1.44–1.50 Å
O: neighbours 0 to 1 Si at 1.56–1.68 Å, 0 to 1 In at 2.00–2.46 Å, 0 to 3 Na at 2.19–3.02 Å, 0 to 1 S at 1.44–1.50 Å, 0 to 1 Nb at 1.82–2.19 Å
Volume 514.0 Å³ per formula unit, formation energy -8163 kJ/mol

### TbBi3
Space group P6_3/mmc (No. 194), 8 atoms in the conventional cell
Cell: a = 6.734 Å, c = 5.924 Å
Tb ×2 at 0.6667 0.3333 0.2500; neighbours 12 Bi at 3.37–3.50 Å
Bi ×6 at 0.3467 0.1733 0.7500; neighbours 8 Bi at 3.23–3.59 Å, 4 Tb at 3.37–3.50 Å
Volume 116.3 Å³ per formula unit, formation energy -175 kJ/mol
Same arrangement of atoms: Er3Pb, MgPb3, MgTl3, HgSn3

### Bi2TeSe2
Space group R3m (No. 160), 15 atoms in the conventional cell
Cell: a = 4.210 Å, c = 29.043 Å
Bi ×3 at 0.3333 0.6667 0.0632; neighbours 3 Te at 3.02 Å, 3 Se at 3.09 Å
Bi ×3 at 0.3333 0.6667 0.2672; neighbours 6 Se at 2.88–3.05 Å
Te ×3 at 0.6667 0.3333 0.1250; neighbours 3 Bi at 3.02 Å
Se ×3 at 0.6667 0.3333 0.3308; neighbours 6 Bi at 3.05–3.09 Å
Se ×3 at 0.0000 0.0000 0.2141; neighbours 3 Bi at 2.88 Å
Volume 148.6 Å³ per formula unit, formation energy -132 kJ/mol
Same arrangement of atoms: Sb2TeSe2

### LaBi2O4
Space group R-3m (No. 166), 21 atoms in the conventional cell
Cell: a = 3.995 Å, c = 27.338 Å
La ×3 at 0.6667 0.3333 0.3333; neighbours 8 O at 2.48–2.65 Å
Bi ×6 at 0.0000 0.0000 0.2226; neighbours 4 O at 2.11–2.34 Å
O ×6 at 0.0000 0.0000 0.2997; neighbours 1 Bi at 2.11 Å, 3 La at 2.48 Å
O ×6 at 0.0000 0.0000 0.0968; neighbours 3 Bi at 2.34 Å, 1 La at 2.65 Å
Volume 126.0 Å³ per formula unit, formation energy -1299 kJ/mol

### MgZn2Mn3O8
Space group C2/m (No. 12), 28 atoms in the conventional cell
Cell: a = 10.342 Å, b = 5.703 Å, c = 5.246 Å, β = 92.42 °
Mg ×2 at 0.5000 0.0000 0.5000; neighbours 6 O at 2.03 Å
Mn ×2 at 0.0000 0.0000 0.5000; neighbours 6 O at 1.91 Å
Mn ×4 at 0.0000 0.2488 0.0000; neighbours 6 O at 1.91–2.28 Å
Zn ×4 at 0.2468 0.5000 0.6496; neighbours 3 O at 1.93–1.98 Å
O ×4 at 0.4058 0.0000 0.1522; neighbours 2 Mn at 1.92 Å, 1 Zn at 1.93 Å, 1 Mg at 2.03 Å
O ×4 at 0.4138 0.5000 0.1679; neighbours 3 Mn at 1.91 Å
O ×8 at 0.1147 0.7646 0.3812; neighbours 2 Mn at 1.91–2.28 Å, 1 Zn at 1.98 Å, 1 Mg at 2.03 Å
Volume 154.6 Å³ per formula unit, formation energy -2707 kJ/mol

### LiV2S3O12
Space group P-1 (No. 2), 36 atoms in the conventional cell
Cell: a = 8.549 Å, b = 8.551 Å, c = 8.553 Å, α = 90.01 °, β = 119.84 °, γ = 119.74 °
Li ×1 at 0.0000 0.5000 0.5000; neighbours 6 O at 2.22–2.25 Å
Li ×1 at 0.0000 0.0000 0.0000; neighbours 6 O at 2.27–2.31 Å
V ×2 at 0.7130 0.8560 0.5672; neighbours 6 O at 1.96–2.03 Å
V ×2 at 0.2831 0.6408 0.9254; neighbours 6 O at 2.08–2.11 Å
S ×2 at 0.4985 0.9519 0.7462; neighbours 4 O at 1.44–1.49 Å
S ×2 at 0.8000 0.7527 0.2512; neighbours 4 O at 1.44–1.49 Å
S ×2 at 0.2048 0.4521 0.2528; neighbours 4 O at 1.44–1.50 Å
O ×2 at 0.3260 0.7669 0.7262; neighbours 1 S at 1.46 Å, 1 V at 2.11 Å, 1 Li at 2.25 Å
O ×2 at 0.0410 0.4415 0.2751; neighbours 1 S at 1.46 Å, 1 V at 2.11 Å, 1 Li at 2.22 Å
O ×2 at 0.1827 0.1785 0.5794; neighbours 1 S at 1.47 Å, 1 V at 1.96 Å
O ×2 at 0.4065 0.3081 0.9233; neighbours 1 S at 1.44 Å, 1 V at 2.08 Å
O ×2 at 0.6666 0.9342 0.7535; neighbours 1 S at 1.49 Å, 1 V at 2.01 Å, 1 Li at 2.31 Å
O ×2 at 0.9768 0.9104 0.2419; neighbours 1 S at 1.49 Å, 1 V at 2.03 Å, 1 Li at 2.27 Å
O ×2 at 0.8330 0.5996 0.2763; neighbours 1 S at 1.46 Å, 1 V at 2.11 Å, 1 Li at 2.22 Å
O ×2 at 0.3880 0.9010 0.0803; neighbours 1 S at 1.44 Å, 1 V at 2.09 Å
O ×2 at 0.4221 0.6042 0.4187; neighbours 1 S at 1.46 Å, 1 V at 1.99 Å
O ×2 at 0.6073 0.0012 0.4248; neighbours 1 S at 1.47 Å, 1 V at 1.96 Å
O ×2 at 0.1731 0.4789 0.0752; neighbours 1 S at 1.44 Å, 1 V at 2.09 Å
O ×2 at 0.1783 0.2652 0.2475; neighbours 1 S at 1.50 Å, 1 V at 1.98 Å, 1 Li at 2.30 Å
Volume 222.4 Å³ per formula unit, formation energy -3317 kJ/mol